Lowest-energy products of mixtures of solids, 0 K (computed)

YBr3 + FeBr2: no products of lower energy found
AcBr3 + Dy: no products of lower energy found
ThS2 + Ga: no products of lower energy found

Solid-state reactions, energies at 0 K

YBr3 + LaN = YN + LaBr3   -1.56 ± 0.2 eV
2 CdO + HfF4 = 2 CdF2 + HfO2   -0.81 ± 0.15 eV
ZrF4 + HfCl4 = ZrCl4 + HfF4   -0.08 ± 0.07 eV

Ba3Y2Br12 polymorphs (±3 kcal/mol)

A) C2/c, 604.8 Å³ per formula unit, energy above the lowest 14.4 kcal/mol
   Ba: 8 Br at 3.20–3.47 Å
   Y: 7 Br at 2.75–3.09 Å
   Br: 1 to 2 Y at 2.75–3.09 Å, 2 Ba at 3.20–3.47 Å
B) P2_1/c, 572.7 Å³ per formula unit, energy above the lowest 0.0 kcal/mol
   Ba: 9 Br at 3.17–4.15 Å
   Y: 6 Br at 2.72–2.86 Å
   Br: 0 to 2 Y at 2.72–2.86 Å, 1 to 3 Ba at 3.17–4.15 Å
C) P2_1/c, 582.5 Å³ per formula unit, energy above the lowest 2.0 kcal/mol
   Ba: 9 Br at 3.22–3.85 Å
   Y: 6 to 7 Br at 2.71–3.07 Å
   Br: 1 to 2 Y at 2.71–3.07 Å, 1 to 3 Ba at 3.22–3.85 Å

Na3YBr6 polymorphs (±1.5 kcal/mol)

1) Fm-3m, 338.9 Å³ per formula unit, energy above the lowest 36.8 kcal/mol
   Na: 6 Br at 2.79 Å
   Y: 6 Br at 2.74 Å
   Br: 1 Y at 2.74 Å, 1 Na at 2.79 Å
2) P2_1/c, 287.6 Å³ per formula unit, energy above the lowest 0.0 kcal/mol
   Na: 6 Br at 2.85–2.99 Å
   Na: 7 Br at 2.96–3.67 Å
   Y: 6 Br at 2.76–2.79 Å
   Br: 1 Y at 2.76 Å, 4 Na at 2.85–3.67 Å
   Br: 1 Y at 2.78 Å, 3 Na at 2.88–3.22 Å
   Br: 1 Y at 2.79 Å, 3 Na at 2.97–2.99 Å

CaZn2Br6O6 polymorphs (±7 meV/atom)

A) P1, 370.6 Å³ per formula unit, relative energy 53 meV/atom
   Ca: 5 O at 2.23–2.78 Å, 2 Br at 2.92–3.16 Å
   Zn: 2 to 4 Br at 2.32–2.65 Å, 0 to 2 O at 1.97–2.04 Å
   Br: 0 to 2 Zn at 2.32–2.65 Å, 0 to 1 Ca at 2.92–3.16 Å, 0 to 3 O at 1.77–2.16 Å
   O: 0 to 2 Br at 1.77–2.16 Å, 0 to 1 Zn at 1.97–2.04 Å, 0 to 1 Ca at 2.23–2.78 Å, 0 to 2 O at 1.27 Å
B) P-1, 331.0 Å³ per formula unit, relative energy 0 meV/atom
   Ca: 5 O at 2.27–2.58 Å, 1 Br at 3.11 Å
   Zn: 1 O at 1.90–1.93 Å, 3 Br at 2.41–2.53 Å
   Br: 0 to 2 Zn at 2.41–2.53 Å, 0 to 1 O at 1.83–1.86 Å, 0 to 1 Ca at 3.11 Å
   O: 0 to 1 Br at 1.83–1.86 Å, 0 to 1 Zn at 1.90–1.93 Å, 0 to 2 Ca at 2.27–2.58 Å, 0 to 2 O at 1.26 Å

Solid-state reactions, energies at 0 K

ZnBr2 + 3 RbBr ⟶ Rb3ZnBr5   -9 ± 1.5 kcal/mol
Hg2Cl2 + 2 GaCl3 ⟶ 2 HgGaCl4   -9 ± 2 kcal/mol
SnCl4 + 4 PCl5 ⟶ SnP4Cl24   -21 ± 5 kcal/mol
ZrO2 + HfO2 ⟶ HfZrO4   4 ± 2 kcal/mol
K2O + 5 Sb2O5 ⟶ 2 KSb5O13   -155 ± 15 kcal/mol
Tl2Te + Er2Te3 ⟶ 2 ErTlTe2   -12 ± 6 kcal/mol

Lowest-energy products of mixtures of solids, 0 K

ZnBr2 + InBr3: no products of lower energy found

3 HfO2 + 4 Dy ⟶ 3 Hf + 2 Dy2O3
Formation energies (kJ/mol): HfO2 -1122; Dy 0; Hf 0; Dy2O3 -1871.
ΔE = 3×(0) + 2×(-1871) − 3×(-1122) − 4×(0) = -376 ± 20 kJ/mol

CaSe + Y2Se3: no products of lower energy found

2 PaBr5 + Pb ⟶ 2 PaBr4 + PbBr2
Formation energies (kJ/mol): PaBr5 -895; Pb 0; PaBr4 -818; PbBr2 -265.
ΔE = 2×(-818) + 1×(-265) − 2×(-895) − 1×(0) = -111 ± 20 kJ/mol

LaI3 + Pt: no products of lower energy found

7 CdO + 3 As2O3 ⟶ CdAs2 + 2 Cd3As2O8
Formation energies (kJ/mol): CdO -257; As2O3 -665; CdAs2 -31; Cd3As2O8 -1937.
ΔE = 1×(-31) + 2×(-1937) − 7×(-257) − 3×(-665) = -111 ± 50 kJ/mol

2 CCl3 + 3 WCl4 ⟶ 2 C + 3 WCl6
Formation energies (kJ/mol): CCl3 -110.52; WCl4 -466.82; C 0.00; WCl6 -612.98.
ΔE = 2×(0.00) + 3×(-612.98) − 2×(-110.52) − 3×(-466.82) ≈ -217 ± 40 kJ/mol

NaCl + LiCl: no products of lower energy found

ZnBr2 + EuBr2: no products of lower energy found

Ag2Te + Sn ⟶ 2 Ag + SnTe
Formation energies (kJ/mol): Ag2Te -33; Sn 0; Ag 0; SnTe -57.
ΔE = 2×(0) + 1×(-57) − 1×(-33) − 1×(0) = -24 ± 15 kJ/mol

GeSe + 2 CuSe ⟶ Cu2GeSe3
Formation energies (kJ/mol): GeSe -46.8; CuSe -41.8; Cu2GeSe3 -206.0.
ΔE = 1×(-206.0) − 1×(-46.8) − 2×(-41.8) ≈ -76 ± 17 kJ/mol

7 Er2Te3 + 14 Lu ⟶ 14 ErTe + Lu11Te4 + 3 LuTe
Formation energies (kJ/mol): Er2Te3 -796.49; Lu 0.00; ErTe -290.53; Lu11Te4 -1093.61; LuTe -258.65.
ΔE = 14×(-290.53) + 1×(-1093.61) + 3×(-258.65) − 7×(-796.49) − 14×(0.00) ≈ -362 ± 150 kJ/mol

Solid-state reactions, energies at 0 K

3 ZnBr2 + Cd3N2 -> Zn3N2 + 3 CdBr2   -206 ± 50 kJ/mol
3 Cs2Se + 2 LaF3 -> 6 CsF + La2Se3   128 ± 50 kJ/mol
4 GaN + 3 HfSe2 -> 2 Ga2Se3 + Hf3N4   -46 ± 60 kJ/mol
BeTe + MgI2 -> BeI2 + MgTe   58 ± 14 kJ/mol
K2Se + 2 CsBr -> 2 KBr + Cs2Se   23 ± 20 kJ/mol
Li3N + LuF3 -> 3 LiF + LuN   -395 ± 30 kJ/mol

Lowest-energy products of mixtures of solids, 0 K

ZnBr2 + MgBr2: no products of lower energy found
2 TaF5 + 5 Sr -> 2 Ta + 5 SrF2   -23.96 ± 0.3 eV
AgCl + Os: no products of lower energy found